Mg6CdMnO8 polymorphs (computed, ±2 kcal/mol)

a) P4/mmm, 160.6 Å³ per formula unit, energy above the lowest 5.3 kcal/mol; a = 4.317 Å, c = 8.617 Å
   Mg: 6 O at 2.13–2.18 Å
   Mn: 6 O at 2.08–2.16 Å
   Cd: 6 O at 2.16–2.23 Å
   O: 0 to 2 Mn at 2.08–2.16 Å, 4 to 6 Mg at 2.13–2.18 Å, 0 to 2 Cd at 2.16–2.23 Å

b) P4/mmm, 160.2 Å³ per formula unit, energy above the lowest 0.0 kcal/mol; a = 4.315 Å, c = 8.602 Å
   Mg: 6 O at 2.01–2.22 Å
   Mn: 6 O at 2.16–2.21 Å
   Cd: 6 O at 2.16–2.29 Å
   O: 2 to 6 Mg at 2.01–2.22 Å, 0 to 2 Mn at 2.16–2.21 Å, 0 to 2 Cd at 2.16–2.29 Å


CdMn4S5 polymorphs (±1.5 kcal/mol)

A) R-3m, 179.9 Å³ per formula unit, energy above the lowest 0.0 kcal/mol
   Mn: 6 S at 2.60 Å
   Mn: 6 S at 2.61 Å
   Cd: 6 S at 2.68 Å
   S: 3 Mn at 2.60 Å, 3 Cd at 2.68 Å
   S: 6 Mn at 2.61 Å
   S: 6 Mn at 2.61 Å
B) I4/m, 180.4 Å³ per formula unit, energy above the lowest 1.0 kcal/mol
   Mn: 6 S at 2.58–2.63 Å
   Cd: 6 S at 2.62–2.69 Å
   S: 5 Mn at 2.58–2.62 Å, 1 Cd at 2.69 Å
   S: 2 Cd at 2.62 Å, 4 Mn at 2.63 Å


Cd4MnO5 polymorphs (±7 meV/atom)

A) C2/m, 123.8 Å³ per formula unit, energy above the lowest 5 meV/atom
   Mn: 6 O at 2.25 Å
   Cd: 6 O at 2.30–2.39 Å
   O: 0 to 2 Mn at 2.25 Å, 4 to 6 Cd at 2.30–2.39 Å
B) R-3m, 123.6 Å³ per formula unit, energy above the lowest 0 meV/atom
   Mn: 6 O at 2.24 Å
   Cd: 6 O at 2.32–2.35 Å
   O: 3 to 6 Cd at 2.32–2.35 Å, 0 to 3 Mn at 2.24 Å


LiCdMoO5 polymorphs (±1.2 kcal/mol)

A) P2_1/c, 108.8 Å³ per formula unit, energy above the lowest 0.0 kcal/mol
   Li: 5 O at 1.97–2.20 Å
   Cd: 6 O at 2.24–2.35 Å
   Mo: 5 O at 1.75–2.75 Å
   O: 2 Mo at 1.78–2.75 Å, 2 Li at 2.01–2.03 Å
   O: 1 Mo at 1.75 Å, 2 Li at 1.97–2.20 Å
   O: 1 Mo at 1.78 Å, 1 Li at 2.10 Å, 1 Cd at 2.25 Å
   O: 1 Mo at 1.78 Å, 2 Cd at 2.32–2.35 Å
   O: 3 Cd at 2.24–2.33 Å

B) P2_1/c, 102.1 Å³ per formula unit, energy above the lowest 34.5 kcal/mol
   Li: 5 O at 1.89–2.47 Å
   Cd: 6 O at 2.21–2.61 Å
   Mo: 5 O at 1.72–2.02 Å
   O: 1 Mo at 1.72 Å, 2 Cd at 2.59 Å
   O: 2 Mo at 1.87–1.95 Å, 1 Li at 1.96 Å
   O: 2 Li at 1.93–1.95 Å, 2 Mo at 1.93–2.02 Å
   O: 1 O at 1.50 Å, 2 Cd at 2.21–2.28 Å, 1 Li at 2.47 Å
   O: 1 O at 1.50 Å, 1 Li at 1.89 Å, 2 Cd at 2.25–2.26 Å


CdMn2N2 polymorphs (±7 meV/atom)

1) C2, 68.1 Å³ per formula unit, relative energy 128 meV/atom
   Mn: 4 N at 1.96–2.02 Å, 4 Mn at 2.68–2.79 Å
   Mn: 3 N at 1.90–1.93 Å, 1 Mn at 2.68 Å
   Mn: 4 N at 1.96 Å, 2 Mn at 2.79 Å
   Cd: 3 N at 2.36–2.52 Å
   N: 4 Mn at 1.90–1.96 Å, 1 Cd at 2.52 Å
   N: 3 Mn at 1.93–2.02 Å, 2 Cd at 2.36 Å
2) I4/mmm, 62.3 Å³ per formula unit, relative energy 0 meV/atom
   Mn: 5 N at 2.00–2.32 Å
   Cd: 4 Cd at 2.83 Å
   N: 5 Mn at 2.00–2.32 Å
3) R-3m, 68.3 Å³ per formula unit, relative energy 132 meV/atom
   Mn: 4 N at 1.99–2.06 Å, 3 Mn at 2.77 Å
   Cd: 2 N at 2.25 Å
   N: 4 Mn at 1.99–2.06 Å, 1 Cd at 2.25 Å


Solid-state reactions, energies at 0 K

2 Cd3N2 + 3 HfSe2 = 6 CdSe + Hf3N4   −284 ± 15 kcal/mol
3 NaI + K3N = Na3N + 3 KI   −53 ± 8 kcal/mol
Li2Te + SrS = Li2S + SrTe   −2 ± 3 kcal/mol
GaI3 + YN = GaN + YI3   −40 ± 5 kcal/mol
2 RbBr + BeI2 = 2 RbI + BeBr2   −8 ± 1.2 kcal/mol
3 CsBr + ScI3 = 3 CsI + ScBr3   −13 ± 1.7 kcal/mol


Cd5N2O16 polymorphs (±4 kcal/mol)

a) P-1, 341.7 Å³ per formula unit, energy above the lowest 0.0 kcal/mol; a = 6.486 Å, b = 7.315 Å, c = 7.591 Å, α = 80.5 °, β = 74.2 °, γ = 87.6 °
   Cd: 4 to 5 O at 2.08–2.40 Å
   N: 3 O at 1.24–1.27 Å
   O: 0 to 1 O at 1.21–1.51 Å, 0 to 4 Cd at 2.08–2.40 Å, 0 to 1 N at 1.24–1.27 Å

b) P-1, 290.6 Å³ per formula unit, energy above the lowest 11.7 kcal/mol; a = 5.455 Å, b = 6.306 Å, c = 9.169 Å, α = 73.4 °, β = 76.3 °, γ = 78.3 °
   Cd: 6 O at 2.07–2.61 Å
   N: 3 O at 1.21–1.29 Å
   O: 0 to 1 O at 1.33 Å, 0 to 4 Cd at 2.07–2.61 Å, 0 to 1 N at 1.21–1.29 Å


Solid-state reactions, energies at 0 K

2 Cd3N2 + 3 ZrF4 → 6 CdF2 + Zr3N4   −70 ± 80 kJ/mol
3 CaO + 2 ScN → Ca3N2 + Sc2O3   401 ± 30 kJ/mol
2 CsCl + ZnBr2 → 2 CsBr + ZnCl2   −12 ± 5 kJ/mol
2 GaCl3 + Gd2Se3 → Ga2Se3 + 2 GdCl3   −301 ± 40 kJ/mol